## Relaxed crystal structures (calculated, ±5 kJ/mol per atom)

### Cu4La5Dy3O16
Space group P4mm (No. 99), 28 atoms in the conventional cell
Cell: a = 3.838 Å, c = 24.712 Å
La ×1; neighbours 9 O at 2.33–2.78 Å
La ×1; neighbours 9 O at 2.31–2.77 Å
La ×1; neighbours 9 O at 2.32–2.77 Å
La ×1; neighbours 9 O at 2.33–2.78 Å
La ×1; neighbours 8 O at 2.34–2.69 Å
Dy ×1; neighbours 8 O at 2.24–2.57 Å
Dy ×1; neighbours 8 O at 2.24–2.58 Å
Dy ×1; neighbours 8 O at 2.23–2.59 Å
Cu ×1; neighbours 5 O at 1.92–2.29 Å
Cu ×1; neighbours 5 O at 1.92–2.32 Å
Cu ×1; neighbours 5 O at 1.92–2.32 Å
Cu ×1; neighbours 5 O at 1.92–2.34 Å
O ×1; neighbours 1 Cu at 2.29 Å, 5 La at 2.32–2.78 Å
O ×1; neighbours 1 Cu at 2.32 Å, 5 La at 2.33–2.77 Å
O ×1; neighbours 1 Cu at 2.32 Å, 5 La at 2.33–2.77 Å
O ×1; neighbours 5 La at 2.31–2.78 Å, 1 Cu at 2.34 Å
O ×2; neighbours 2 Dy at 2.23 Å, 2 La at 2.34 Å
O ×2; neighbours 4 Dy at 2.24 Å
O ×2; neighbours 2 Cu at 1.92 Å, 4 La at 2.59–2.69 Å
O ×2; neighbours 2 Cu at 1.92 Å, 2 Dy at 2.57 Å, 2 La at 2.62 Å
O ×2; neighbours 2 Cu at 1.92 Å, 2 Dy at 2.58 Å, 2 La at 2.61 Å
O ×2; neighbours 2 Cu at 1.92 Å, 2 Dy at 2.59 Å, 2 La at 2.60 Å
Volume 364.1 Å³ per formula unit, formation energy -7942 kJ/mol

---

### Mg2DyCu9
Space group P6_3/mmc (No. 194), 24 atoms in the conventional cell
Cell: a = 4.984 Å, c = 16.121 Å
Dy ×2; neighbours 18 Cu at 2.88–3.23 Å, 2 Mg at 3.49 Å
Mg ×4; neighbours 12 Cu at 2.88–2.93 Å, 3 Mg at 3.07 Å, 1 Dy at 3.49 Å
Cu ×12; neighbours 7 Cu at 2.45–2.51 Å, 3 Mg at 2.88 Å, 2 Dy at 3.23 Å
Cu ×2; neighbours 9 Cu at 2.51–2.88 Å, 3 Dy at 2.88 Å
Cu ×2; neighbours 6 Cu at 2.45 Å, 6 Mg at 2.93 Å
Cu ×2; neighbours 9 Cu at 2.50–2.88 Å, 3 Dy at 2.88 Å
Volume 173.4 Å³ per formula unit, formation energy -176 kJ/mol
Same arrangement of atoms: Mg2YCu9, Mg2HoCu9, Mg2TbCu9, Mg2SmCu9

---

### MgCuDyW2O8
Space group P1 (No. 1), 13 atoms in the conventional cell
Cell: a = 5.268 Å, b = 5.807 Å, c = 6.056 Å, α = 108.57 °, β = 90.47 °, γ = 116.63 °
Dy ×1; neighbours 6 O at 2.21–2.37 Å
Mg ×1; neighbours 6 O at 2.06–2.24 Å
Cu ×1; neighbours 3 O at 1.89–2.13 Å
W ×1; neighbours 6 O at 1.81–2.12 Å
W ×1; neighbours 6 O at 1.81–2.17 Å
O ×1; neighbours 1 Cu at 1.89 Å, 1 W at 1.95 Å, 1 Mg at 2.21 Å, 1 Dy at 2.23 Å
O ×1; neighbours 1 W at 1.81 Å, 1 Mg at 2.07 Å, 1 Dy at 2.37 Å
O ×1; neighbours 1 Cu at 1.90 Å, 2 W at 2.04–2.12 Å, 1 Mg at 2.15 Å
O ×1; neighbours 2 W at 1.99–2.02 Å, 1 Dy at 2.25 Å
O ×1; neighbours 1 W at 1.81 Å, 1 Cu at 2.13 Å, 1 Dy at 2.23 Å
O ×1; neighbours 1 W at 1.94 Å, 1 Mg at 2.09 Å, 1 Dy at 2.21 Å
O ×1; neighbours 2 W at 2.02–2.04 Å, 1 Mg at 2.06 Å
O ×1; neighbours 2 W at 2.00–2.17 Å, 1 Mg at 2.24 Å, 1 Dy at 2.29 Å
Volume 154.5 Å³ per formula unit, formation energy -2971 kJ/mol

---

### Dy2Mn3Cu9P7
Space group P-6 (No. 174), 21 atoms in the conventional cell
Cell: a = 9.581 Å, c = 3.761 Å
Dy ×1; neighbours 6 P at 2.88 Å, 12 Cu at 3.20–3.27 Å, 2 Dy at 3.76 Å
Dy ×1; neighbours 6 P at 2.87 Å, 9 Cu at 3.18–3.21 Å, 3 Mn at 3.68 Å, 2 Dy at 3.76 Å
Mn ×3; neighbours 5 P at 2.51–2.67 Å, 7 Cu at 2.79–2.89 Å, 2 Mn at 3.23 Å, 1 Dy at 3.68 Å
Cu ×3; neighbours 4 P at 2.37–2.43 Å, 3 Cu at 2.64–2.69 Å, 2 Mn at 2.89 Å, 3 Dy at 3.18–3.27 Å
Cu ×3; neighbours 4 P at 2.36–2.42 Å, 3 Cu at 2.64 Å, 4 Mn at 2.85–2.87 Å, 1 Dy at 3.20 Å
Cu ×3; neighbours 4 P at 2.39–2.43 Å, 4 Cu at 2.65–2.69 Å, 1 Mn at 2.79 Å, 3 Dy at 3.20 Å
P ×3; neighbours 5 Cu at 2.37–2.41 Å, 2 Mn at 2.67 Å, 2 Dy at 2.87 Å
P ×3; neighbours 6 Cu at 2.39–2.43 Å, 1 Mn at 2.51 Å, 2 Dy at 2.88 Å
P ×1; neighbours 3 Cu at 2.36 Å, 6 Mn at 2.65 Å
Volume 298.9 Å³ per formula unit, formation energy -1147 kJ/mol
Same arrangement of atoms: Nd2Mn3Cu9P7

* * *

## Crystal structures of CuDy2O4 (±1.1 kcal/mol)

a) Cmce, 86.7 Å³ per formula unit, energy above the lowest 0.0 kcal/mol; a = 11.634 Å, b = 5.461 Å, c = 5.459 Å
   Dy (0.849, 0.000, 0.500): 8 O at 2.22–2.87 Å
   Cu (0.500, 0.000, 0.500): 4 O at 1.96 Å
   O (0.000, 0.794, 0.707): 2 Cu at 1.96 Å, 4 Dy at 2.38–2.87 Å
   O (0.750, 0.242, 0.750): 4 Dy at 2.22–2.27 Å
b) I4/mmm, 85.1 Å³ per formula unit, energy above the lowest 1.6 kcal/mol; a = 3.847 Å, c = 11.497 Å
   Dy (0.500, 0.500, 0.851): 8 O at 2.25–2.58 Å
   Cu (0.000, 0.000, 0.000): 4 O at 1.92 Å
   O (0.500, 0.000, 0.500): 2 Cu at 1.92 Å, 4 Dy at 2.58 Å
   O (0.500, 0.000, 0.750): 4 Dy at 2.25 Å

* * *

## Relaxed crystal structures (±0.7 kcal/mol per atom)

CuDyO3
Space group Pm-3m (No. 221), 5 atoms in the conventional cell
Cell: a = 3.738 Å
Dy ×1; neighbours 12 O at 2.64 Å
Cu ×1; neighbours 6 O at 1.87 Å
O ×3; neighbours 2 Cu at 1.87 Å, 4 Dy at 2.64 Å
Volume 52.2 Å³ per formula unit, formation energy -236 kcal/mol

CaSnS3
Space group P2_1/c (No. 14), 20 atoms in the conventional cell
Cell: a = 8.148 Å, b = 7.418 Å, c = 8.120 Å, β = 104.90 °
Ca ×4; neighbours 7 S at 2.80–3.41 Å
Sn ×4; neighbours 5 S at 2.42–2.58 Å
S ×4; neighbours 2 Sn at 2.42–2.58 Å, 2 Ca at 3.06–3.41 Å
S ×4; neighbours 2 Sn at 2.47 Å, 1 Ca at 2.85 Å
S ×4; neighbours 1 Sn at 2.52 Å, 4 Ca at 2.80–2.93 Å
Volume 118.6 Å³ per formula unit, formation energy -133 kcal/mol